# Polymorphs of Mo4N2O15 (calculated, ±3 kcal/mol)

A) P-1, 309.8 Å³ per formula unit, energy above the lowest 0.0 kcal/mol; a = 7.362 Å, b = 9.697 Å, c = 10.040 Å, α = 65.8 °, β = 83.8 °, γ = 71.4 °
   Mo: 5 to 6 O at 1.66–2.48 Å
   N: 1 to 2 O at 1.15–1.20 Å
   O: 0 to 4 Mo at 1.66–2.48 Å, 0 to 1 N at 1.15–1.20 Å

B) P-1, 305.7 Å³ per formula unit, energy above the lowest 105.8 kcal/mol; a = 8.457 Å, b = 8.715 Å, c = 9.686 Å, α = 69.3 °, β = 66.3 °, γ = 83.1 °
   Mo: 5 to 6 O at 1.66–2.50 Å, 0 to 1 N at 1.98–2.20 Å
   N: 1 to 2 O at 1.14–1.28 Å, 1 Mo at 1.98–2.20 Å
   O: 0 to 3 Mo at 1.66–2.50 Å, 0 to 1 O at 1.46–1.49 Å, 0 to 1 N at 1.14–1.28 Å

* * *

# Polymorphs of NaMg6Mo (±7 meV/atom)

a) P4/mmm, 170.1 Å³ per formula unit, energy above the lowest 0 meV/atom; a = 6.256 Å, c = 4.347 Å
   Na (0.000, 0.000, 0.500): 12 Mg at 3.13–3.24 Å
   Mg (0.000, 0.500, 0.500): 8 Mg at 3.11 Å, 2 Mo at 3.13 Å, 2 Na at 3.13 Å
   Mg (0.728, 0.272, 0.000): 8 Mg at 2.86–3.40 Å, 2 Mo at 2.97 Å, 2 Na at 3.24 Å
   Mo (0.500, 0.500, 0.500): 12 Mg at 2.97–3.13 Å

b) Cmmm, 170.1 Å³ per formula unit, energy above the lowest 0 meV/atom; a = 8.831 Å, b = 8.861 Å, c = 4.347 Å
   Na (0.000, 0.000, 0.000): 12 Mg at 3.13–3.25 Å
   Mg (0.250, 0.750, 0.000): 8 Mg at 3.10 Å, 2 Na at 3.13 Å, 2 Mo at 3.13 Å
   Mg (0.229, 0.500, 0.500): 8 Mg at 2.86–3.40 Å, 2 Mo at 2.97 Å, 2 Na at 3.24 Å
   Mg (0.000, 0.728, 0.500): 8 Mg at 2.86–3.40 Å, 2 Mo at 2.97 Å, 2 Na at 3.25 Å
   Mo (0.000, 0.500, 0.000): 12 Mg at 2.97–3.13 Å

c) P-6m2, 167.2 Å³ per formula unit, energy above the lowest 15 meV/atom; a = 6.221 Å, c = 4.987 Å
   Na (0.000, 0.000, 0.000): 12 Mg at 3.09–3.11 Å
   Mg (0.488, 0.512, 0.000): 8 Mg at 2.88–3.34 Å, 2 Mo at 3.00 Å, 2 Na at 3.11 Å
   Mg (0.830, 0.170, 0.500): 8 Mg at 3.05–3.17 Å, 2 Na at 3.09 Å, 2 Mo at 3.11 Å
   Mo (0.333, 0.667, 0.500): 12 Mg at 3.00–3.11 Å

* * *

# Na2TMoPO8, T = Dy, Ho, Er, Tm and Lu, space group Ibca (No. 73) (±3 kJ/mol per atom)

- Na2DyMoPO8: a 6.893 Å, b 12.093 Å, c 17.836 Å, volume per formula unit 185.8 Å³, T–O distance 2.28 Å, formation energy −3422 kJ/mol
- Na2HoMoPO8: a 6.862 Å, b 12.047 Å, c 17.851 Å, volume per formula unit 184.5 Å³, T–O distance 2.26 Å, formation energy −3429 kJ/mol
- Na2ErMoPO8: a 6.837 Å, b 12.014 Å, c 17.860 Å, volume per formula unit 183.4 Å³, T–O distance 2.25 Å, formation energy −3435 kJ/mol
- Na2TmMoPO8: a 6.806 Å, b 11.982 Å, c 17.870 Å, volume per formula unit 182.2 Å³, T–O distance 2.24 Å, formation energy −3431 kJ/mol
- Na2LuMoPO8: a 6.749 Å, b 11.916 Å, c 17.896 Å, volume per formula unit 179.9 Å³, T–O distance 2.21 Å, formation energy −3426 kJ/mol

* * *

# Polymorphs of Na2Mo2O5 (±7 meV/atom)

a) Ima2, 113.9 Å³ per formula unit, energy above the lowest 0 meV/atom
   Na: 9 O at 2.29–3.02 Å
   Mo: 4 to 6 O at 1.85–2.06 Å
   O: 2 Mo at 1.85–2.06 Å, 2 to 4 Na at 2.29–3.02 Å

b) Cm, 111.8 Å³ per formula unit, energy above the lowest 4 meV/atom
   Na: 8 O at 2.23–2.96 Å
   Mo: 4 to 6 O at 1.86–2.08 Å, 0 to 1 Mo at 2.52 Å
   O: 2 Mo at 1.86–2.08 Å, 2 to 4 Na at 2.23–2.96 Å

* * *

# Polymorphs of Na4MgMo2O8

a) Imm2, 191.8 Å³ per formula unit, energy above the lowest 75 meV/atom; a = 6.372 Å, b = 6.449 Å, c = 9.333 Å
   Na: 5 to 6 O at 2.22–2.53 Å
   Mg: 4 O at 1.96–2.00 Å
   Mo: 4 to 6 O at 1.80–2.61 Å
   O: 1 to 2 Mo at 1.80–2.61 Å, 2 to 3 Na at 2.22–2.53 Å, 0 to 1 Mg at 1.96–2.00 Å

b) P1, 206.0 Å³ per formula unit, energy above the lowest 0 meV/atom; a = 5.763 Å, b = 5.853 Å, c = 7.417 Å, α = 68.2 °, β = 68.3 °, γ = 66.8 °
   Na: 5 O at 2.21–2.62 Å
   Mg: 5 O at 1.99–2.10 Å
   Mo: 5 O at 1.78–2.18 Å, 1 Mo at 2.75 Å
   O: 1 to 2 Mo at 1.78–2.18 Å, 0 to 1 Mg at 1.99–2.10 Å, 1 to 4 Na at 2.21–2.62 Å

c) P1, 182.3 Å³ per formula unit, energy above the lowest 25 meV/atom; a = 5.821 Å, b = 6.148 Å, c = 6.563 Å, α = 67.7 °, β = 64.2 °, γ = 62.2 °
   Na: 5 to 6 O at 2.18–2.92 Å
   Mg: 6 O at 2.04–2.30 Å
   Mo: 6 O at 1.79–2.17 Å, 1 Mo at 2.68 Å
   O: 1 to 2 Mo at 1.79–2.17 Å, 0 to 1 Mg at 2.04–2.30 Å, 2 to 4 Na at 2.18–2.92 Å

d) F-43m, 189.1 Å³ per formula unit, energy above the lowest 309 meV/atom; a = 9.112 Å
   Na: 6 O at 2.26–2.47 Å
   Mg: 4 O at 1.98 Å
   Mo: 4 O at 1.76–1.97 Å
   O: 1 Mo at 1.76–1.97 Å, 3 Na at 2.26–2.47 Å, 0 to 1 Mg at 1.98 Å

* * *

# Polymorphs of NaMg14Mo (±2 kcal/mol)

1) P-6m2, 352.0 Å³ per formula unit, energy above the lowest 5.9 kcal/mol; a = 6.341 Å, c = 10.111 Å
   Na (0.000, 0.000, 0.000): 12 Mg at 3.17–3.22 Å
   Mg (0.006, 0.503, 0.000): 10 Mg at 3.09–3.25 Å, 2 Na at 3.17 Å
   Mg (0.996, 0.498, 0.500): 10 Mg at 3.02–3.21 Å, 2 Mo at 3.17 Å
   Mg (0.162, 0.838, 0.265): 1 Mo at 2.96 Å, 10 Mg at 3.02–3.27 Å, 1 Na at 3.22 Å
   Mg (0.667, 0.333, 0.244): 12 Mg at 3.09–3.18 Å
   Mo (0.000, 0.000, 0.500): 12 Mg at 2.96–3.17 Å
2) P4/mmm, 349.3 Å³ per formula unit, energy above the lowest 0.0 kcal/mol; a = 6.275 Å, c = 8.871 Å
   Na (0.000, 0.000, 0.500): 12 Mg at 3.14–3.18 Å
   Mg (0.000, 0.000, 0.000): 12 Mg at 3.14–3.27 Å
   Mg (0.500, 0.500, 0.000): 12 Mg at 3.10–3.14 Å
   Mg (0.500, 0.000, 0.500): 8 Mg at 3.09 Å, 2 Mo at 3.14 Å, 2 Na at 3.14 Å
   Mg (0.500, 0.000, 0.000): 12 Mg at 3.14–3.19 Å
   Mg (0.263, 0.737, 0.743): 10 Mg at 2.97–3.30 Å, 1 Mo at 3.01 Å, 1 Na at 3.18 Å
   Mo (0.500, 0.500, 0.500): 12 Mg at 3.01–3.14 Å

* * *

# Polymorphs of Na2MoO6 (±1.4 kcal/mol)

a) Pbca, 154.6 Å³ per formula unit, relative energy 0.0 kcal/mol; a = 8.535 Å, b = 10.112 Å, c = 14.333 Å
   Na: 5 to 6 O at 2.27–2.87 Å
   Mo: 4 O at 1.75–1.79 Å
   O: 0 to 1 Mo at 1.75–1.79 Å, 0 to 3 Na at 2.27–2.87 Å, 0 to 1 O at 1.20 Å

b) Pbca, 134.0 Å³ per formula unit, relative energy 57.7 kcal/mol; a = 9.360 Å, b = 9.889 Å, c = 11.580 Å
   Na: 5 to 9 O at 2.32–3.03 Å
   Mo: 6 O at 1.77–2.16 Å
   O: 1 Mo at 1.77–2.16 Å, 2 to 3 Na at 2.32–3.03 Å, 0 to 1 O at 1.45–1.47 Å

* * *

# Polymorphs of Mg6NbMo (±5 kJ/mol)

1) Pm, 158.5 Å³ per formula unit, energy above the lowest 42.0 kJ/mol; a = 5.737 Å, b = 4.848 Å, c = 6.009 Å, β = 108.4 °
   Mg (0.622, 0.000, 0.883): 8 Mg at 2.86–3.43 Å, 2 Mo at 2.97–3.05 Å, 2 Nb at 3.35–3.54 Å
   Mg (0.119, 0.000, 0.870): 10 Mg at 2.86–3.47 Å, 2 Nb at 2.97–3.05 Å, 2 Mo at 3.37–3.52 Å
   Mg (0.872, 0.500, 0.130): 10 Mg at 2.81–3.45 Å, 2 Nb at 3.04 Å, 2 Mo at 3.51 Å
   Mg (0.376, 0.500, 0.145): 9 Mg at 2.82–3.43 Å, 2 Mo at 2.87 Å, 2 Nb at 3.23 Å
   Mg (0.389, 0.500, 0.618): 10 Mg at 2.82–3.47 Å, 2 Nb at 2.92 Å, 2 Mo at 3.20 Å
   Mg (0.876, 0.500, 0.598): 7 Mg at 2.81–3.27 Å, 2 Mo at 3.00 Å, 2 Nb at 3.42 Å
   Nb (0.160, 0.000, 0.376): 2 Mo at 2.44–3.30 Å, 12 Mg at 2.92–3.54 Å
   Mo (0.586, 0.000, 0.379): 2 Nb at 2.44–3.30 Å, 12 Mg at 2.87–3.52 Å
2) Amm2, 157.7 Å³ per formula unit, energy above the lowest 0.0 kJ/mol; a = 4.803 Å, b = 5.991 Å, c = 10.963 Å
   Mg (0.000, 0.260, 0.076): 8 Mg at 2.88–3.20 Å, 2 Nb at 2.95–3.29 Å, 2 Mo at 3.06 Å
   Mg (0.000, 0.000, 0.331): 10 Mg at 2.97–3.20 Å, 2 Nb at 3.00 Å
   Mg (0.500, 0.742, 0.424): 8 Mg at 2.90–3.17 Å, 2 Mo at 2.96–3.29 Å, 2 Nb at 3.07 Å
   Mg (0.500, 0.000, 0.171): 10 Mg at 2.97–3.17 Å, 2 Mo at 3.00 Å
   Nb (0.000, 0.500, 0.311): 2 Mo at 2.75 Å, 10 Mg at 2.95–3.29 Å
   Mo (0.500, 0.500, 0.189): 2 Nb at 2.75 Å, 10 Mg at 2.96–3.29 Å

* * *

# Crystal structure (±5 kJ/mol per atom)

### NbMo3C4
Space group R-3m (No. 166), 24 atoms in the conventional cell
Cell: a = 3.095 Å, c = 30.282 Å
Nb ×3 at 0.6667 0.3333 0.3333; neighbours 6 C at 2.20 Å, 6 Nb at 3.09 Å, 6 Mo at 3.10 Å
Mo ×6 at 0.3333 0.6667 0.4168; neighbours 6 C at 2.17–2.20 Å, 9 Mo at 3.09 Å, 3 Nb at 3.10 Å
Mo ×3 at 0.0000 0.0000 0.5000; neighbours 6 C at 2.18 Å, 12 Mo at 3.09 Å
C ×6 at 0.6667 0.3333 0.4590; neighbours 6 Mo at 2.18–2.20 Å
C ×6 at 0.0000 0.0000 0.6240; neighbours 3 Mo at 2.17 Å, 3 Nb at 2.20 Å
Volume 83.7 Å³ per formula unit, formation energy -54 kJ/mol

* * *

# Polymorphs of Mg14NbMo (±7 meV/atom)

a) P-6m2, 333.5 Å³ per formula unit, relative energy 45 meV/atom; a = 6.246 Å, c = 9.872 Å
   Mg: 10 to 12 Mg at 2.95–3.30 Å, 0 to 2 Nb at 3.03–3.12 Å, 0 to 2 Mo at 2.97–3.12 Å
   Nb: 12 Mg at 3.03–3.12 Å
   Mo: 12 Mg at 2.97–3.12 Å

b) Pm, 341.6 Å³ per formula unit, relative energy 0 meV/atom; a = 6.144 Å, b = 10.100 Å, c = 6.291 Å, β = 118.9 °
   Mg: 8 to 12 Mg at 2.96–3.32 Å, 0 to 2 Nb at 2.92–3.29 Å, 0 to 2 Mo at 2.92–3.28 Å
   Nb: 2 Mo at 2.39–3.75 Å, 10 Mg at 2.92–3.29 Å
   Mo: 2 Nb at 2.39–3.75 Å, 10 Mg at 2.92–3.28 Å